# Relaxed crystal structures (calculated, ±1.2 kcal/mol per atom)

Li13Sn5
Space group P-3m1 (No. 164), 18 atoms in the conventional cell
Cell: a = 4.647 Å, c = 16.926 Å
Li ×1 at 0.0000 0.0000 0.5000
Li ×2 at 0.0000 0.0000 0.6723
Li ×2 at 0.0000 0.0000 0.8372
Li ×2 at 0.3333 0.6667 0.9461
Li ×2 at 0.3333 0.6667 0.4463
Li ×2 at 0.3333 0.6667 0.2826
Li ×2 at 0.3333 0.6667 0.1099
Sn ×1 at 0.0000 0.0000 0.0000
Sn ×2 at 0.3333 0.6667 0.7773
Sn ×2 at 0.3333 0.6667 0.6087
Volume 316.6 Å³ per formula unit, formation energy -178 kcal/mol

Li3V3P8O29
Space group P1 (No. 1), 86 atoms in the conventional cell
Cell: a = 9.500 Å, b = 9.517 Å, c = 13.975 Å, α = 85.92 °, β = 84.80 °, γ = 60.88 °
Li: neighbours 4 to 5 O at 1.81–2.35 Å
V: neighbours 6 O at 1.73–2.02 Å
P: neighbours 4 O at 1.45–1.62 Å
O: neighbours 1 to 2 P at 1.45–1.62 Å, 0 to 2 Li at 1.81–2.35 Å, 0 to 1 V at 1.73–2.02 Å
Volume 549.4 Å³ per formula unit, formation energy -2329 kcal/mol

Gd3GeO8
Space group P2_1/m (No. 11), 24 atoms in the conventional cell
Cell: a = 5.306 Å, b = 10.164 Å, c = 6.226 Å, β = 107.69 °
Gd ×2 at 0.3016 0.7500 0.3249
Gd ×4 at 0.1794 0.9476 0.7974
Ge ×2 at 0.6906 0.7500 0.9996
O ×2 at 0.4684 0.7500 0.7204
O ×4 at 0.2266 0.5305 0.4427
O ×4 at 0.4824 0.3760 0.8773
O ×4 at 0.0454 0.3702 0.9618
O ×2 at 0.0240 0.7500 0.5712
Volume 160.0 Å³ per formula unit, formation energy -738 kcal/mol

Ba4In2O7
Space group P-4m2 (No. 115), 13 atoms in the conventional cell
Cell: a = 4.153 Å, c = 13.932 Å
Ba ×2 at 0.5000 0.0000 0.6034
Ba ×2 at 0.5000 0.0000 0.8870
In ×2 at 0.0000 0.5000 0.7298
O ×2 at 0.0000 0.0000 0.7483
O ×2 at 0.5000 0.5000 0.7683
O ×2 at 0.0000 0.5000 0.5807
O ×1 at 0.0000 0.0000 0.0000
Volume 240.3 Å³ per formula unit, formation energy -757 kcal/mol

AgBiO3
Space group Cmmm (No. 65), 20 atoms in the conventional cell
Cell: a = 7.749 Å, b = 11.243 Å, c = 3.305 Å
Ag ×2 at 0.0000 0.0000 0.5000
Ag ×2 at 0.5000 0.0000 0.5000
Bi ×4 at 0.7500 0.7500 0.0000
O ×8 at 0.1932 0.1331 0.5000
O ×4 at 0.5000 0.1732 0.0000
Volume 72.0 Å³ per formula unit, formation energy -68 kcal/mol

Ca2ZnFeSi4O12
Space group C2 (No. 5), 40 atoms in the conventional cell
Cell: a = 9.786 Å, b = 8.946 Å, c = 5.232 Å, β = 105.22 °
Ca ×2 at 0.0000 0.7000 0.0000
Ca ×2 at 0.0000 0.3019 0.5000
Zn ×2 at 0.0000 0.0934 0.0000
Fe ×2 at 0.0000 0.9076 0.5000
Si ×4 at 0.7873 0.4068 0.9813
Si ×4 at 0.2134 0.5925 0.5201
O ×4 at 0.6182 0.4110 0.9004
O ×4 at 0.3829 0.5901 0.6045
O ×4 at 0.8616 0.2513 0.0742
O ×4 at 0.1387 0.7476 0.4274
O ×4 at 0.8499 0.4797 0.7419
O ×4 at 0.1489 0.5196 0.7569
Volume 221.0 Å³ per formula unit, formation energy -1385 kcal/mol

Cu2Fe4S7
Space group P-1 (No. 2), 26 atoms in the conventional cell
Cell: a = 5.390 Å, b = 8.520 Å, c = 12.373 Å, α = 81.82 °, β = 84.98 °, γ = 73.01 °
Fe ×2 at 0.9474 0.6929 0.2946
Fe ×2 at 0.5523 0.3112 0.6994
Fe ×2 at 0.8966 0.6449 0.6983
Fe ×2 at 0.5983 0.3601 0.3055
Cu ×2 at 0.1756 0.9700 0.2028
Cu ×2 at 0.2803 0.9666 0.7025
S ×2 at 0.6356 0.8570 0.1897
S ×2 at 0.0810 0.7611 0.8072
S ×2 at 0.7103 0.4615 0.8044
S ×2 at 0.8288 0.0679 0.9751
S ×2 at 0.5888 0.8135 0.5939
S ×2 at 0.1043 0.8495 0.3848
S ×2 at 0.7652 0.5095 0.4053
Volume 268.6 Å³ per formula unit, formation energy -89 kcal/mol

Li4CrV3O8
Space group R-3m (No. 166), 48 atoms in the conventional cell
Cell: a = 5.812 Å, c = 14.397 Å
Li ×3 at 0.0000 0.0000 0.5000
Li ×9 at 0.0000 0.5000 0.5000
V ×9 at 0.6667 0.8333 0.3333
Cr ×3 at 0.6667 0.3333 0.3333
O ×6 at 0.6667 0.3333 0.5900
O ×18 at 0.6640 0.8320 0.5900
Volume 140.4 Å³ per formula unit, formation energy -918 kcal/mol

# Relaxed crystal structures (±5 kJ/mol per atom)

### Lu2S3O12
Space group R-3c (No. 167), 102 atoms in the conventional cell
Cell: a = 9.042 Å, c = 23.251 Å
Lu ×12 at 0.0000 0.0000 0.6436
S ×18 at 0.6667 0.6196 0.5833
O ×36 at 0.5400 0.8475 0.4676
O ×36 at 0.8175 0.7884 0.5912
Volume 274.4 Å³ per formula unit, formation energy -3945 kJ/mol
Same arrangement of atoms: Co2S3O12, Al2S3O12, Ho2S3O12, Y2S3O12

### Sr5Re3IO15
Space group Pnma (No. 62), 96 atoms in the conventional cell
Cell: a = 7.419 Å, b = 18.544 Å, c = 10.637 Å
Sr ×8 at 0.2640 0.8939 0.8879
Sr ×4 at 0.3050 0.2500 0.9816
Sr ×8 at 0.0024 0.4159 0.7529
Re ×4 at 0.2387 0.2500 0.6526
Re ×8 at 0.2041 0.4435 0.0559
I ×4 at 0.0337 0.2500 0.2277
O ×8 at 0.1292 0.8819 0.5979
O ×8 at 0.2214 0.4660 0.5990
O ×4 at 0.4455 0.2500 0.5801
O ×8 at 0.2599 0.3178 0.7786
O ×8 at 0.0260 0.3906 0.9855
O ×8 at 0.0592 0.4478 0.1949
O ×8 at 0.1015 0.3173 0.5716
O ×8 at 0.2615 0.4697 0.8936
Volume 365.9 Å³ per formula unit, formation energy -5656 kJ/mol

### Cr3O2F2
Space group P2_1/c (No. 14), 56 atoms in the conventional cell
Cell: a = 8.164 Å, b = 8.476 Å, c = 10.755 Å, β = 107.48 °
Cr ×4 at 0.4338 0.7982 0.8646
Cr ×4 at 0.4030 0.4193 0.8759
Cr ×4 at 0.2323 0.2017 0.6283
Cr ×4 at 0.1839 0.5356 0.5703
Cr ×4 at 0.0432 0.9158 0.7749
Cr ×4 at 0.8689 0.1152 0.5122
O ×4 at 0.4275 0.1000 0.5733
O ×4 at 0.3732 0.4003 0.6800
O ×4 at 0.0825 0.0146 0.6229
O ×4 at 0.0175 0.3556 0.5636
F ×4 at 0.3191 0.7425 0.5969
F ×4 at 0.2823 0.9809 0.8775
F ×4 at 0.2120 0.6762 0.8327
F ×4 at 0.1723 0.3096 0.8294
Volume 88.7 Å³ per formula unit, formation energy -1408 kJ/mol

### NaLiV2O6
Space group P1 (No. 1), 40 atoms in the conventional cell
Cell: a = 6.792 Å, b = 6.828 Å, c = 11.627 Å, α = 75.26 °, β = 75.35 °, γ = 83.50 °
Na ×1 at 0.7124 0.2888 0.1241
Na ×1 at 0.0870 0.9150 0.6255
Na ×1 at 0.7039 0.2853 0.6226
Na ×1 at 0.3037 0.7196 0.8815
Li ×1 at 0.0815 0.9140 0.1281
Li ×1 at 0.2252 0.7472 0.3841
Li ×1 at 0.9122 0.0871 0.3688
Li ×1 at 0.9108 0.0902 0.8825
V ×1 at 0.1980 0.3840 0.1272
V ×1 at 0.3923 0.1864 0.3701
V ×1 at 0.2063 0.3821 0.6190
V ×1 at 0.3784 0.2077 0.8752
V ×1 at 0.6080 0.8026 0.1277
V ×1 at 0.7989 0.6141 0.3738
V ×1 at 0.6261 0.7961 0.6237
V ×1 at 0.8067 0.6159 0.8814
O ×1 at 0.0240 0.2114 0.1776
O ×1 at 0.2197 0.0125 0.4113
O ×1 at 0.0163 0.2289 0.6792
O ×1 at 0.0897 0.6134 0.1035
O ×1 at 0.3608 0.3605 0.2311
O ×1 at 0.2076 0.0323 0.9280
O ×1 at 0.6223 0.0818 0.3382
O ×1 at 0.3768 0.3121 0.4898
O ×1 at 0.1164 0.6132 0.5669
O ×1 at 0.3511 0.3718 0.7307
O ×1 at 0.6294 0.6468 0.0201
O ×1 at 0.6090 0.1001 0.8480
O ×1 at 0.3786 0.9118 0.1520
O ×1 at 0.3588 0.3644 0.9810
O ×1 at 0.6365 0.6394 0.2710
O ×1 at 0.9022 0.3829 0.3983
O ×1 at 0.6411 0.6366 0.5200
O ×1 at 0.3971 0.8986 0.6621
O ×1 at 0.7826 0.9749 0.0752
O ×1 at 0.6698 0.6385 0.7651
O ×1 at 0.9100 0.3848 0.9115
O ×1 at 0.9794 0.7825 0.3239
O ×1 at 0.7870 0.9796 0.5631
O ×1 at 0.9827 0.7850 0.8373
Volume 126.0 Å³ per formula unit, formation energy -2328 kJ/mol

### Li5CoMn5O12
Space group P1 (No. 1), 69 atoms in the conventional cell
Cell: a = 8.388 Å, b = 8.806 Å, c = 9.937 Å, α = 82.88 °, β = 82.19 °, γ = 62.21 °
Li: neighbours 5 O at 1.93–2.19 Å
Mn: neighbours 6 O at 1.88–2.32 Å, 0 to 2 Mn at 2.77–2.81 Å
Co: neighbours 6 O at 1.90–1.98 Å
O: neighbours 2 to 3 Mn at 1.88–2.32 Å, 1 to 3 Li at 1.93–2.19 Å, 0 to 1 Co at 1.90–1.98 Å
Volume 213.9 Å³ per formula unit, formation energy -4509 kJ/mol

### NiSO11
Space group P2_12_12_1 (No. 19), 52 atoms in the conventional cell
Cell: a = 5.199 Å, b = 10.192 Å, c = 14.064 Å
Ni ×4 at 0.8612 0.9746 0.2704
S ×4 at 0.4366 0.1488 0.2505
O ×4 at 0.4672 0.0824 0.3553
O ×4 at 0.5088 0.2836 0.2555
O ×4 at 0.1727 0.1230 0.2273
O ×4 at 0.6193 0.0676 0.1945
O ×4 at 0.5204 0.7946 0.4592
O ×4 at 0.0172 0.8774 0.3439
O ×4 at 0.2736 0.1680 0.5427
O ×4 at 0.7398 0.0736 0.3709
O ×4 at 0.3256 0.1067 0.6157
O ×4 at 0.5132 0.8793 0.5189
O ×4 at 0.9465 0.8703 0.1513
Volume 186.3 Å³ per formula unit, formation energy -370 kJ/mol

### VH4NO2F4
Space group P2_1/c (No. 14), 48 atoms in the conventional cell
Cell: a = 7.196 Å, b = 4.979 Å, c = 14.192 Å, β = 116.57 °
V ×4 at 0.6314 0.0848 0.8739
H ×4 at 0.0939 0.0335 0.6695
H ×4 at 0.7157 0.1514 0.6586
H ×4 at 0.7464 0.9656 0.5693
H ×4 at 0.8461 0.8583 0.6969
N ×4 at 0.8138 0.0203 0.6473
O ×4 at 0.7802 0.9254 0.9746
O ×4 at 0.9952 0.1683 0.6707
F ×4 at 0.3802 0.9936 0.8652
F ×4 at 0.6139 0.4001 0.9334
F ×4 at 0.8205 0.2338 0.8362
F ×4 at 0.5903 0.8259 0.7728
Volume 113.7 Å³ per formula unit, formation energy -1896 kJ/mol

### BePaO3
Space group Pm-3m (No. 221), 5 atoms in the conventional cell
Cell: a = 3.575 Å
Pa ×1 at 0.5000 0.5000 0.5000
Be ×1 at 0.0000 0.0000 0.0000
O ×3 at 0.0000 0.0000 0.5000
Volume 45.7 Å³ per formula unit, formation energy -1545 kJ/mol
Same arrangement of atoms: CaSiO3, AlZrO3, PbTiO3, YbSiO3